Relaxed crystal structure (computed, from a machine-learned potential, ±1.2 kcal/mol per atom)

Mn4InSb3
Space group P-6m2 (No. 187), 8 atoms in the conventional cell
Cell: a = 4.105 Å, c = 11.400 Å
Mn ×2 at 0.6667 0.3333 0.1265
Mn ×2 at 0.6667 0.3333 0.6253
In ×1 at 0.3333 0.6667 0.0000
Sb ×1 at 0.3333 0.6667 0.5000
Sb ×2 at 0.0000 0.0000 0.2439
Volume 166.4 Å³ per formula unit, formation energy -13 kcal/mol